# Crystal structures (computed, ±0.04 eV per atom)

PrBrO
Space group R-3m (No. 166), 18 atoms in the conventional cell
Cell: a = 3.987 Å, c = 29.999 Å
Pr ×6 at 0.6667 0.3333 0.5494; neighbours 4 O at 2.35–2.38 Å, 3 Br at 3.01 Å
Br ×6 at 0.0000 0.0000 0.3858; neighbours 3 Pr at 3.01 Å
O ×6 at 0.6667 0.3333 0.4710; neighbours 4 Pr at 2.35–2.38 Å
Volume 68.8 Å³ per formula unit, formation energy -9.51 eV per formula unit
Same arrangement of atoms: CeBrO, YBrO, DyClO, YClO

PuBrO
Space group P4/nmm (No. 129), 6 atoms in the conventional cell, origin choice 2
Cell: a = 4.013 Å, c = 7.352 Å
Pu ×2 at 0.7500 0.7500 0.8373; neighbours 4 O at 2.34 Å, 5 Br at 3.19–3.50 Å
Br ×2 at 0.2500 0.2500 0.6393; neighbours 5 Pu at 3.19–3.50 Å
O ×2 at 0.2500 0.7500 0.0000; neighbours 4 Pu at 2.34 Å
Volume 59.2 Å³ per formula unit, formation energy -8.99 eV per formula unit

RbBrO3
Space group R3m (No. 160), 15 atoms in the conventional cell
Cell: a = 6.137 Å, c = 8.002 Å
Rb ×3 at 0.6667 0.3333 0.3339; neighbours 12 O at 3.02–3.45 Å
Br ×3 at 0.6667 0.3333 0.8597; neighbours 3 O at 1.65 Å
O ×9 at 0.5252 0.4748 0.9456; neighbours 1 Br at 1.65 Å, 4 Rb at 3.02–3.45 Å
Volume 87.0 Å³ per formula unit, formation energy -3.75 eV per formula unit
Same arrangement of atoms: CsSO3, KIO3

Rb3BrO
Space group Pm-3m (No. 221), 5 atoms in the conventional cell
Cell: a = 5.422 Å
Rb ×3 at 0.0000 0.5000 0.0000; neighbours 2 O at 2.71 Å, 4 Br at 3.83 Å
Br ×1 at 0.5000 0.5000 0.5000; neighbours 12 Rb at 3.83 Å
O ×1 at 0.0000 0.0000 0.0000; neighbours 6 Rb at 2.71 Å
Volume 159.4 Å³ per formula unit, formation energy -7.34 eV per formula unit
Same arrangement of atoms: CsSnCl3, KMgF3, CsPbF3, TlZnF3

Rb21Tl7Br42O8
Space group P1 (No. 1), 78 atoms in the conventional cell
Cell: a = 15.234 Å, b = 15.245 Å, c = 15.245 Å, α = 101.20 °, β = 113.70 °, γ = 113.73 °
Rb: neighbours 0 to 6 O at 2.69–3.65 Å, 0 to 8 Br at 3.26–3.66 Å
Tl: neighbours 5 to 6 Br at 2.54–2.94 Å
Br: neighbours 0 to 1 Tl at 2.54–2.94 Å, 0 to 5 Rb at 3.26–3.66 Å, 0 to 1 O at 1.80 Å
O: neighbours 0 to 1 Br at 1.80 Å, 1 to 2 Rb at 2.69–3.65 Å, 0 to 1 O at 1.20 Å
Volume 2687.0 Å³ per formula unit, formation energy -94.24 eV per formula unit

Rb2UBr4O4
Space group P-1 (No. 2), 11 atoms in the conventional cell
Cell: a = 6.738 Å, b = 6.814 Å, c = 8.177 Å, α = 66.04 °, β = 76.57 °, γ = 66.88 °
Rb ×2 at 0.7330 0.7386 0.2790; neighbours 4 O at 3.01–3.32 Å, 6 Br at 3.44–3.65 Å
U ×1 at 0.0000 0.0000 0.5000; neighbours 2 O at 1.79 Å, 4 Br at 2.80–2.82 Å
Br ×2 at 0.6134 0.2588 0.3324; neighbours 1 U at 2.80 Å, 3 Rb at 3.48–3.50 Å
Br ×2 at 0.7935 0.0848 0.8184; neighbours 1 U at 2.82 Å, 3 Rb at 3.44–3.65 Å
O ×2 at 0.0618 0.2551 0.4340; neighbours 1 U at 1.79 Å, 2 Rb at 3.01–3.09 Å
O ×2 at 0.0705 0.5030 0.0320; neighbours 1 O at 1.21 Å, 2 Rb at 3.08–3.32 Å
Volume 314.3 Å³ per formula unit, formation energy -20.19 eV per formula unit

Rb2UBr4O4
Space group P-1 (No. 2), 11 atoms in the conventional cell
Cell: a = 6.751 Å, b = 6.821 Å, c = 8.183 Å, α = 66.02 °, β = 76.53 °, γ = 66.81 °
Rb ×2 at 0.7326 0.7387 0.2791; neighbours 4 O at 3.02–3.32 Å, 6 Br at 3.44–3.66 Å
U ×1 at 0.0000 0.0000 0.5000; neighbours 2 O at 1.78 Å, 4 Br at 2.80–2.82 Å
Br ×2 at 0.6138 0.2582 0.3323; neighbours 1 U at 2.80 Å, 3 Rb at 3.48–3.51 Å
Br ×2 at 0.7932 0.0844 0.8183; neighbours 1 U at 2.82 Å, 3 Rb at 3.44–3.66 Å
O ×2 at 0.0608 0.2551 0.4342; neighbours 1 U at 1.78 Å, 2 Rb at 3.02–3.09 Å
O ×2 at 0.0715 0.5030 0.0316; neighbours 1 O at 1.22 Å, 2 Rb at 3.09–3.32 Å
Volume 315.3 Å³ per formula unit, formation energy -20.19 eV per formula unit

Re3Br9O2
Space group P-1 (No. 2), 28 atoms in the conventional cell
Cell: a = 9.096 Å, b = 9.145 Å, c = 9.234 Å, α = 84.65 °, β = 73.56 °, γ = 84.60 °
Re ×2 at 0.6643 0.0901 0.6503; neighbours 1 O at 1.65 Å, 4 Br at 2.44–2.53 Å
Re ×2 at 0.8892 0.3660 0.7023; neighbours 1 Re at 2.28 Å, 5 Br at 2.44–3.04 Å
Re ×2 at 0.3263 0.6432 0.0984; neighbours 1 Re at 2.28 Å, 5 Br at 2.49–2.73 Å
Br ×2 at 0.1883 0.4389 0.4701; neighbours 2 Re at 2.47–3.04 Å
Br ×2 at 0.4985 0.5587 0.8215; neighbours 2 Re at 2.52–2.73 Å
Br ×2 at 0.7822 0.1756 0.0700; neighbours 1 O at 1.73 Å, 1 Re at 2.49 Å
Br ×2 at 0.9165 0.7852 0.2044; neighbours 1 Re at 2.44 Å
Br ×2 at 0.9113 0.1862 0.5009; neighbours 2 Re at 2.47–2.55 Å
Br ×2 at 0.5110 0.8296 0.1008; neighbours 2 Re at 2.51–2.53 Å
Br ×2 at 0.5392 0.3025 0.5400; neighbours 1 Re at 2.44 Å
Br ×2 at 0.8120 0.9349 0.8030; neighbours 1 Re at 2.48 Å
Br ×2 at 0.8626 0.5501 0.8971; neighbours 2 Re at 2.52–2.57 Å
O ×2 at 0.3734 0.8938 0.7954; neighbours 1 Br at 1.73 Å
O ×2 at 0.6268 0.9584 0.5582; neighbours 1 Re at 1.65 Å
Volume 365.8 Å³ per formula unit, formation energy -2.44 eV per formula unit